Crystal structures of VHO3 (computed, machine-learned potential, ±7 meV/atom)

1) P1, 59.0 Å³ per formula unit, relative energy 25 meV/atom
   V: 6 O at 1.57–2.70 Å
   H: 1 O at 0.96 Å
   O: 0 to 4 V at 1.57–2.70 Å, 0 to 2 H at 0.96 Å

2) P2_1/m, 53.3 Å³ per formula unit, relative energy 4 meV/atom
   V: 5 to 6 O at 1.59–2.24 Å
   H: 1 O at 0.99–1.06 Å
   O: 0 to 3 V at 1.59–2.24 Å, 0 to 3 H at 0.99–1.06 Å

3) P-1, 53.7 Å³ per formula unit, relative energy 0 meV/atom
   V: 5 to 6 O at 1.59–2.27 Å
   H: 1 O at 0.97–1.04 Å
   O: 0 to 3 V at 1.59–2.27 Å, 0 to 2 H at 0.97–1.04 Å

4) P2_1, 54.4 Å³ per formula unit, relative energy 40 meV/atom
   V: 5 to 6 O at 1.59–2.29 Å
   H: 1 O at 0.96–1.04 Å
   O: 0 to 3 V at 1.59–2.29 Å, 0 to 2 H at 0.96–1.04 Å

5) P1, 58.3 Å³ per formula unit, relative energy 24 meV/atom
   V: 6 O at 1.57–2.71 Å
   H: 1 O at 0.96 Å
   O: 0 to 4 V at 1.57–2.71 Å, 0 to 2 H at 0.96 Å

6) P2_1/m, 53.5 Å³ per formula unit, relative energy 4 meV/atom
   V: 5 to 6 O at 1.59–2.24 Å
   H: 1 O at 0.99–1.06 Å
   O: 0 to 3 V at 1.59–2.24 Å, 0 to 3 H at 0.99–1.06 Å

* * *

Relaxed crystal structures (±0.05 eV/atom)

### VHO3
Space group P1 (No. 1), 20 atoms in the conventional cell
Cell: a = 3.618 Å, b = 6.049 Å, c = 11.310 Å, α = 86.08 °, β = 88.77 °, γ = 72.93 °
V ×1 at 0.0688 0.8439 0.1325
V ×1 at 0.9351 0.1404 0.8629
V ×1 at 0.7733 0.4292 0.1356
V ×1 at 0.2313 0.5564 0.8613
H ×1 at 0.0969 0.3353 0.5315
H ×1 at 0.4507 0.1374 0.5050
H ×1 at 0.4768 0.6580 0.5133
H ×1 at 0.7703 0.7344 0.4349
O ×1 at 0.6066 0.7702 0.1075
O ×1 at 0.3971 0.2149 0.8884
O ×1 at 0.9205 0.1434 0.0793
O ×1 at 0.0834 0.8411 0.9193
O ×1 at 0.2405 0.5006 0.0998
O ×1 at 0.7643 0.4835 0.8967
O ×1 at 0.0529 0.8526 0.2716
O ×1 at 0.9518 0.1258 0.7247
O ×1 at 0.7874 0.3852 0.2738
O ×1 at 0.2171 0.6056 0.7235
O ×1 at 0.3612 0.3047 0.5056
O ×1 at 0.6106 0.7747 0.5038
Volume 59.0 Å³ per formula unit, formation energy -1.921 eV/atom

### VHO3
Space group P1 (No. 1), 20 atoms in the conventional cell
Cell: a = 3.616 Å, b = 6.049 Å, c = 11.341 Å, α = 79.76 °, β = 88.64 °, γ = 72.99 °
V ×1 at 0.9112 0.2264 0.8637
V ×1 at 0.0736 0.8689 0.1357
V ×1 at 0.2069 0.6439 0.8596
V ×1 at 0.7773 0.4521 0.1383
H ×1 at 0.5599 0.2751 0.4924
H ×1 at 0.9317 0.6181 0.4632
H ×1 at 0.5830 0.7947 0.5024
H ×1 at 0.2464 0.1986 0.5654
O ×1 at 0.3757 0.2961 0.8879
O ×1 at 0.6092 0.7996 0.1104
O ×1 at 0.0661 0.9144 0.9189
O ×1 at 0.9189 0.1814 0.0791
O ×1 at 0.7435 0.5633 0.8953
O ×1 at 0.2409 0.5329 0.1025
O ×1 at 0.9160 0.2415 0.7236
O ×1 at 0.0710 0.8523 0.2755
O ×1 at 0.1771 0.7254 0.7202
O ×1 at 0.8062 0.3712 0.2777
O ×1 at 0.6790 0.6306 0.4952
O ×1 at 0.4374 0.1512 0.5072
Volume 58.3 Å³ per formula unit, formation energy -1.922 eV/atom

### VHO3
Space group P2_1 (No. 4), 30 atoms in the conventional cell
Cell: a = 4.966 Å, b = 8.368 Å, c = 7.911 Å, β = 96.80 °
V ×2 at 0.0453 0.5506 0.3042
V ×2 at 0.9341 0.4413 0.6757
V ×2 at 0.5837 0.7533 0.4303
H ×2 at 0.7391 0.3657 0.1180
H ×2 at 0.6854 0.8083 0.9479
H ×2 at 0.5003 0.6696 0.8734
O ×2 at 0.8101 0.5771 0.4820
O ×2 at 0.1722 0.4037 0.4929
O ×2 at 0.3632 0.5926 0.2742
O ×2 at 0.6083 0.3977 0.7229
O ×2 at 0.9069 0.7468 0.2471
O ×2 at 0.3860 0.7450 0.5745
O ×2 at 0.9255 0.4229 0.1459
O ×2 at 0.0610 0.5665 0.8132
O ×2 at 0.5022 0.7678 0.9372
Volume 54.4 Å³ per formula unit, formation energy -1.906 eV/atom

### VH2O3
Space group C2/c (No. 15), 24 atoms in the conventional cell
Cell: a = 10.514 Å, b = 3.913 Å, c = 5.955 Å, β = 123.59 °
V ×4 at 0.0000 0.4119 0.2500
H ×8 at 0.2765 0.1796 0.2613
O ×4 at 0.0000 0.9989 0.2500
O ×8 at 0.6474 0.0043 0.6441
Volume 51.0 Å³ per formula unit, formation energy -1.826 eV/atom

### VHO3
Space group P2_1/m (No. 11), 30 atoms in the conventional cell
Cell: a = 4.893 Å, b = 8.657 Å, c = 7.744 Å, β = 102.92 °
V ×4 at 0.4709 0.0557 0.1891
V ×2 at 0.9267 0.2500 0.0671
H ×4 at 0.0661 0.1600 0.5834
H ×2 at 0.8144 0.2500 0.4294
O ×4 at 0.6795 0.0900 0.9994
O ×4 at 0.1559 0.1044 0.2346
O ×2 at 0.6461 0.2500 0.2597
O ×2 at 0.1130 0.2500 0.9225
O ×4 at 0.6367 0.9481 0.3464
O ×2 at 0.9392 0.2500 0.5610
Volume 53.3 Å³ per formula unit, formation energy -1.942 eV/atom

### V3H2O8
Space group Pna2_1 (No. 33), 52 atoms in the conventional cell
Cell: a = 16.124 Å, b = 9.243 Å, c = 3.639 Å
V ×4 at 0.4543 0.8737 0.2462
V ×4 at 0.6557 0.9487 0.2480
V ×4 at 0.0544 0.9096 0.2424
H ×4 at 0.7888 0.8311 0.2679
H ×4 at 0.7465 0.1378 0.4651
O ×4 at 0.5421 0.0692 0.2459
O ×4 at 0.4023 0.7258 0.2463
O ×4 at 0.3680 0.0254 0.2457
O ×4 at 0.5622 0.7860 0.2442
O ×4 at 0.7296 0.8103 0.2406
O ×4 at 0.7214 0.1004 0.2395
O ×4 at 0.9791 0.0764 0.2427
O ×4 at 0.1463 0.9684 0.2389
Volume 135.6 Å³ per formula unit, formation energy -2.017 eV/atom

### V2H2O5
Space group Cm (No. 8), 18 atoms in the conventional cell
Cell: a = 11.668 Å, b = 2.981 Å, c = 5.007 Å, β = 91.26 °
V ×2 at 0.3428 0.5000 0.6088
V ×2 at 0.1375 0.0000 0.3914
H ×2 at 0.1415 0.5000 0.9514
H ×2 at 0.3636 0.0000 0.0478
O ×2 at 0.0030 0.0000 0.4949
O ×2 at 0.1885 0.5000 0.6406
O ×2 at 0.3167 0.0000 0.3676
O ×2 at 0.3745 0.0000 0.8520
O ×2 at 0.1319 0.5000 0.1456
Volume 87.0 Å³ per formula unit, formation energy -1.979 eV/atom

### V3H6O10
Space group P1 (No. 1), 38 atoms in the conventional cell
Cell: a = 5.402 Å, b = 8.792 Å, c = 9.016 Å, α = 89.90 °, β = 87.56 °, γ = 87.76 °
V ×1 at 0.7693 0.4907 0.4984
V ×1 at 0.7467 0.9880 0.0088
V ×1 at 0.7460 0.3573 0.8780
V ×1 at 0.7760 0.6268 0.1416
V ×1 at 0.7505 0.1300 0.3616
V ×1 at 0.7123 0.8543 0.6356
H ×1 at 0.0719 0.7138 0.3587
H ×1 at 0.0754 0.2040 0.1399
H ×1 at 0.2909 0.3015 0.0489
H ×1 at 0.3222 0.2387 0.2229
H ×1 at 0.1681 0.7268 0.9332
H ×1 at 0.2761 0.5773 0.8625
H ×1 at 0.3135 0.7774 0.7069
H ×1 at 0.2003 0.0815 0.6623
H ×1 at 0.2904 0.1886 0.5391
H ×1 at 0.0085 0.3064 0.6663
H ×1 at 0.2768 0.7980 0.4631
H ×1 at 0.3397 0.7397 0.2890
O ×1 at 0.4753 0.4958 0.4995
O ×1 at 0.4545 0.9941 0.0361
O ×1 at 0.8712 0.3863 0.6871
O ×1 at 0.8906 0.5919 0.3176
O ×1 at 0.8745 0.0789 0.1890
O ×1 at 0.7925 0.9101 0.8019
O ×1 at 0.8752 0.2947 0.4095
O ×1 at 0.8470 0.6832 0.5995
O ×1 at 0.8856 0.7938 0.0756
O ×1 at 0.8465 0.1818 0.9224
O ×1 at 0.4452 0.3708 0.8969
O ×1 at 0.4762 0.6397 0.1616
O ×1 at 0.4493 0.1587 0.3522
O ×1 at 0.3824 0.8414 0.6228
O ×1 at 0.8701 0.4831 0.0047
O ×1 at 0.8079 0.9819 0.4990
O ×1 at 0.2067 0.2814 0.1464
O ×1 at 0.2788 0.6867 0.8544
O ×1 at 0.2335 0.1868 0.6428
O ×1 at 0.2131 0.7874 0.3608
Volume 213.7 Å³ per formula unit, formation energy -1.723 eV/atom

* * *

Crystal structures of LiVH4P4O14 (±16 kJ/mol)

A) P-1, 240.0 Å³ per formula unit, energy above the lowest 60.2 kJ/mol; a = 7.166 Å, b = 8.193 Å, c = 9.426 Å, α = 110.8 °, β = 103.0 °, γ = 101.4 °
   Li: 6 O at 1.83–2.44 Å
   V: 6 O at 1.93–2.17 Å
   P: 4 O at 1.46–1.61 Å
   H: 1 O at 0.99–1.01 Å
   O: 1 to 2 P at 1.46–1.61 Å, 0 to 1 V at 1.93–2.17 Å, 0 to 1 Li at 1.83–2.44 Å, 0 to 1 H at 0.99–1.01 Å
B) P1, 239.8 Å³ per formula unit, energy above the lowest 57.4 kJ/mol; a = 5.026 Å, b = 7.052 Å, c = 7.268 Å, α = 85.9 °, β = 81.2 °, γ = 70.5 °
   Li: 5 O at 1.83–2.40 Å
   V: 6 O at 1.91–2.17 Å
   P: 4 O at 1.46–1.61 Å
   H: 1 O at 0.99–1.02 Å
   O: 1 to 2 P at 1.46–1.61 Å, 0 to 1 V at 1.91–2.17 Å, 0 to 1 Li at 1.83–2.40 Å, 0 to 1 H at 0.99–1.02 Å
C) P1, 257.2 Å³ per formula unit, energy above the lowest 0.0 kJ/mol; a = 5.234 Å, b = 6.939 Å, c = 7.726 Å, α = 88.1 °, β = 81.4 °, γ = 68.0 °
   Li: 4 O at 2.00–2.48 Å
   V: 6 O at 1.92–2.07 Å
   P: 4 O at 1.48–1.60 Å
   H: 1 O at 0.99–1.01 Å
   O: 1 to 2 P at 1.48–1.60 Å, 0 to 1 V at 1.92–2.07 Å, 0 to 1 Li at 2.00–2.48 Å, 0 to 1 H at 0.99–1.01 Å

* * *

Crystal structures of VH (±7 meV/atom)

A) I-4m2, 16.0 Å³ per formula unit, energy above the lowest 0 meV/atom; a = 3.172 Å, c = 3.174 Å
   V (0.500, 0.500, 0.000): 4 H at 1.77 Å, 8 V at 2.75 Å
   H (0.500, 0.000, 0.750): 4 V at 1.77 Å
B) Fm-3m, 15.3 Å³ per formula unit, energy above the lowest 38 meV/atom; a = 3.944 Å
   V (0.000, 0.000, 0.000): 6 H at 1.97 Å, 12 V at 2.79 Å
   H (0.000, 0.000, 0.500): 6 V at 1.97 Å

* * *

Crystal structures of V6H4O13 (±4 kcal/mol)

a) P1, 233.6 Å³ per formula unit, relative energy 7.6 kcal/mol; a = 3.723 Å, b = 6.356 Å, c = 10.487 Å, α = 99.8 °, β = 90.2 °, γ = 107.0 °
   V: 6 O at 1.65–2.22 Å
   H: 1 O at 0.97 Å
   O: 2 to 4 V at 1.65–2.22 Å, 0 to 1 H at 0.97 Å
b) P1, 235.2 Å³ per formula unit, relative energy 9.4 kcal/mol; a = 3.874 Å, b = 6.353 Å, c = 10.197 Å, α = 79.9 °, β = 89.8 °, γ = 72.5 °
   V: 6 O at 1.65–2.20 Å
   H: 1 O at 0.97 Å
   O: 0 to 1 H at 0.97 Å, 2 to 4 V at 1.65–2.20 Å
c) C2/m, 236.8 Å³ per formula unit, relative energy 0.0 kcal/mol; a = 12.126 Å, b = 3.992 Å, c = 9.958 Å, β = 100.7 °
   V: 6 O at 1.66–2.17 Å
   H: 1 O at 0.97 Å
   O: 0 to 1 H at 0.97 Å, 2 to 4 V at 1.66–2.17 Å

* * *

Relaxed crystal structure (±1.2 kcal/mol per atom)

Li2V2HP7O24
Space group P2_1/m (No. 11), 72 atoms in the conventional cell
Cell: a = 4.932 Å, b = 17.095 Å, c = 10.263 Å, β = 96.18 °
Li ×2; neighbours 4 O at 1.99–2.04 Å
Li ×2; neighbours 4 O at 1.96–2.11 Å
V ×4; neighbours 6 O at 1.76–1.91 Å
P ×4; neighbours 4 O at 1.46–1.60 Å
P ×2; neighbours 4 O at 1.46–1.58 Å
P ×4; neighbours 4 O at 1.46–1.59 Å
P ×4; neighbours 4 O at 1.48–1.60 Å
H ×2; neighbours 1 O at 1.02 Å
O ×4; neighbours 1 P at 1.46 Å, 1 Li at 1.99 Å
O ×4; neighbours 1 P at 1.53 Å, 1 V at 1.91 Å
O ×2; neighbours 1 P at 1.46 Å
O ×4; neighbours 1 P at 1.51 Å, 1 V at 1.90 Å
O ×4; neighbours 1 P at 1.59 Å, 1 V at 1.76 Å
O ×4; neighbours 1 P at 1.54 Å, 1 V at 1.86 Å
O ×4; neighbours 1 P at 1.46 Å, 1 Li at 1.96 Å
O ×4; neighbours 2 P at 1.58–1.60 Å
O ×4; neighbours 1 P at 1.48 Å, 2 Li at 2.04–2.11 Å
O ×4; neighbours 2 P at 1.58–1.60 Å
O ×2; neighbours 1 H at 1.02 Å, 1 P at 1.51 Å
O ×4; neighbours 1 P at 1.53 Å, 1 V at 1.87 Å
O ×4; neighbours 1 P at 1.57 Å, 1 V at 1.81 Å
Volume 430.2 Å³ per formula unit, formation energy -1908 kcal/mol

* * *

Crystal structures of Li2FeVH2P2O10 (±7 meV/atom)

1) P-1, 172.6 Å³ per formula unit, relative energy 0 meV/atom; a = 5.103 Å, b = 5.316 Å, c = 7.282 Å, α = 106.2 °, β = 109.7 °, γ = 97.9 °
   Li: 5 O at 1.96–2.12 Å
   V: 6 O at 1.98–2.03 Å
   Fe: 6 O at 1.95–2.05 Å
   P: 4 O at 1.53 Å
   H: 1 O at 0.98 Å
   O: 0 to 1 H at 0.98 Å, 0 to 2 Li at 1.96–2.12 Å, 0 to 1 Fe at 1.95–2.05 Å, 0 to 1 V at 1.98–2.03 Å, 0 to 1 P at 1.53 Å
2) P-1, 172.7 Å³ per formula unit, relative energy 1 meV/atom; a = 6.855 Å, b = 7.270 Å, c = 7.842 Å, α = 91.3 °, β = 92.5 °, γ = 117.7 °
   Li: 5 O at 1.96–2.13 Å
   V: 6 O at 1.97–2.03 Å
   Fe: 6 O at 1.96–2.04 Å
   P: 4 O at 1.52–1.55 Å
   H: 1 O at 0.98 Å
   O: 0 to 1 P at 1.52–1.55 Å, 0 to 1 Fe at 1.96–2.04 Å, 0 to 2 Li at 1.96–2.13 Å, 0 to 1 V at 1.97–2.03 Å, 0 to 1 H at 0.98 Å
3) P1, 172.5 Å³ per formula unit, relative energy 0 meV/atom; a = 6.857 Å, b = 7.365 Å, c = 7.699 Å, α = 117.3 °, β = 91.7 °, γ = 90.9 °
   Li: 5 O at 1.96–2.13 Å
   V: 6 O at 1.97–2.04 Å
   Fe: 6 O at 1.96–2.04 Å
   P: 4 O at 1.52–1.55 Å
   H: 1 O at 0.98 Å
   O: 0 to 1 P at 1.52–1.55 Å, 0 to 2 V at 1.97–2.04 Å, 0 to 2 Li at 1.96–2.13 Å, 0 to 2 Fe at 1.96–2.04 Å, 0 to 1 H at 0.98 Å

* * *

Relaxed crystal structures (±1.2 kcal/mol per atom)

Li2MnVH2P2O10
Space group P-1 (No. 2), 18 atoms in the conventional cell
Cell: a = 5.072 Å, b = 5.382 Å, c = 7.202 Å, α = 107.93 °, β = 107.14 °, γ = 99.18 °
Li ×2 at 0.7457 0.3856 0.8234; neighbours 5 O at 1.98–2.11 Å
Mn ×1 at 0.0000 0.0000 0.5000; neighbours 6 O at 1.93–2.18 Å
V ×1 at 0.0000 0.0000 0.0000; neighbours 6 O at 1.94–2.05 Å
P ×2 at 0.6741 0.3711 0.2338; neighbours 4 O at 1.51–1.55 Å
H ×2 at 0.3565 0.0793 0.3516; neighbours 1 O at 0.98 Å
O ×2 at 0.8407 0.0397 0.7172; neighbours 1 H at 0.98 Å, 1 Mn at 1.93 Å, 1 Li at 1.98 Å, 1 V at 2.05 Å
O ×2 at 0.7232 0.2373 0.3924; neighbours 1 P at 1.51 Å, 1 Mn at 2.18 Å
O ×2 at 0.3106 0.3262 0.6694; neighbours 1 P at 1.54 Å, 1 Mn at 1.93 Å, 1 Li at 2.08 Å
O ×2 at 0.3660 0.2501 0.0694; neighbours 1 P at 1.54 Å, 1 V at 1.94 Å, 1 Li at 2.11 Å
O ×2 at 0.8828 0.3392 0.1141; neighbours 1 P at 1.55 Å, 1 V at 2.02 Å, 2 Li at 2.04–2.11 Å
Volume 171.8 Å³ per formula unit, formation energy -969 kcal/mol

---

Ce2In
Space group P6_3/mmc (No. 194), 6 atoms in the conventional cell
Cell: a = 5.533 Å, c = 6.881 Å
Ce ×2 at 0.6667 0.3333 0.2500; neighbours 5 In at 3.19–3.44 Å, 12 Ce at 3.63–4.69 Å
Ce ×2 at 0.0000 0.0000 0.0000; neighbours 8 Ce at 3.44–3.63 Å, 6 In at 3.63 Å
In ×2 at 0.3333 0.6667 0.2500; neighbours 11 Ce at 3.19–3.63 Å
Volume 91.2 Å³ per formula unit, formation energy -30 kcal/mol